Relaxed crystal structure (computed, ±5 kJ/mol per atom)

Na5H48C4P3NO27F3
Space group P-1 (No. 2), 182 atoms in the conventional cell
Cell: a = 6.404 Å, b = 13.247 Å, c = 19.245 Å, α = 89.76 °, β = 88.82 °, γ = 88.06 °
Na: neighbours 6 O at 2.27–2.71 Å
P: neighbours 3 O at 1.50 Å, 1 F at 1.58–1.59 Å
H: neighbours 0 to 1 O at 0.96–0.99 Å, 0 to 1 C at 1.08 Å
C: neighbours 3 H at 1.08 Å, 1 N at 1.49 Å
N: neighbours 4 C at 1.49 Å
O: neighbours 0 to 1 P at 1.50 Å, 0 to 3 Na at 2.27–2.71 Å, 0 to 2 H at 0.96–0.99 Å
F: neighbours 1 P at 1.58–1.59 Å
Volume 815.6 Å³ per formula unit, formation energy -11256 kJ/mol